Solid-state reactions, energies at 0 K (computed, from a machine-learned potential)

2 LiBr + SrO -> Li2O + SrBr2   -0.30 ± 0.1 eV
4 LiI + ZrCl4 -> 4 LiCl + ZrI4   -0.64 ± 0.09 eV
2 YF3 + La2O3 -> Y2O3 + 2 LaF3   -1.17 ± 0.2 eV

---

AlBr3 + YI3 -> AlI3 + YBr3   -8 ± 6 kJ/mol
BaSe + CdF2 -> BaF2 + CdSe   -192 ± 14 kJ/mol

---

Mg3N2 + Gd2S3 ⟶ 3 MgS + 2 GdN   -92 ± 30 kJ/mol
3 CdSe + 2 AlCl3 ⟶ 3 CdCl2 + Al2Se3   166 ± 40 kJ/mol

---

3 Li2Te + 2 LuF3 → 6 LiF + Lu2Te3
Formation energies (kcal/mol): Li2Te -83; LuF3 -402; LiF -148; Lu2Te3 -182.
ΔE = 6×(-148) + 1×(-182) − 3×(-83) − 2×(-402) = -17 ± 12 kcal/mol

3 SrSe + 2 LaCl3 → 3 SrCl2 + La2Se3
Formation energies (kcal/mol): SrSe -110; LaCl3 -257; SrCl2 -200; La2Se3 -266.
ΔE = 3×(-200) + 1×(-266) − 3×(-110) − 2×(-257) = -22 ± 10 kcal/mol

---

Na2Te + 2 RbF ⟶ 2 NaF + Rb2Te   -0.58 ± 0.2 eV
3 Cs2Te + 2 GaCl3 ⟶ 6 CsCl + Ga2Te3   -7.80 ± 0.5 eV
4 AgI + ZrS2 ⟶ 2 Ag2S + ZrI4   2.03 ± 0.3 eV
Li2S + BeSe ⟶ Li2Se + BeS   -0.29 ± 0.15 eV
3 Li2S + Nd2O3 ⟶ 3 Li2O + Nd2S3   1.83 ± 0.3 eV
3 CsCl + LuBr3 ⟶ 3 CsBr + LuCl3   -0.55 ± 0.07 eV

---

4 LaCl3 + 3 HfBr4 → 4 LaBr3 + 3 HfCl4
Formation energies (kJ/mol): LaCl3 -1075.6; HfBr4 -708.7; LaBr3 -885.0; HfCl4 -1003.1.
ΔE = 4×(-885.0) + 3×(-1003.1) − 4×(-1075.6) − 3×(-708.7) ≈ -121 ± 20 kJ/mol

3 KF + LuN → K3N + LuF3
Formation energies (kJ/mol): KF -568; LuN -387; K3N 186; LuF3 -1683.
ΔE = 1×(186) + 1×(-1683) − 3×(-568) − 1×(-387) = 594 ± 30 kJ/mol

Li2O + CaSe → Li2Se + CaO
Formation energies (kJ/mol): Li2O -601; CaSe -447; Li2Se -421; CaO -635.
ΔE = 1×(-421) + 1×(-635) − 1×(-601) − 1×(-447) = -8 ± 14 kJ/mol